Relaxed crystal structures (calculated, ±3 kJ/mol per atom)

CaSnS3
Space group P2_1/c (No. 14), 20 atoms in the conventional cell
Cell: a = 7.208 Å, b = 10.058 Å, c = 7.250 Å, β = 99.57 °
Ca ×4 at 0.4032 0.6012 0.7408; neighbours 6 S at 2.80–3.05 Å
Sn ×4 at 0.1446 0.1947 0.4972; neighbours 4 S at 2.32–2.42 Å
S ×4 at 0.0646 0.7303 0.2948; neighbours 2 Sn at 2.41 Å, 1 Ca at 3.05 Å
S ×4 at 0.2698 0.9837 0.5626; neighbours 1 Sn at 2.32 Å, 2 Ca at 2.80 Å
S ×4 at 0.4116 0.3380 0.5710; neighbours 1 Sn at 2.39 Å, 3 Ca at 2.88–2.95 Å
Volume 129.6 Å³ per formula unit, formation energy -581 kJ/mol

Ca2SnS4
Space group C222_1 (No. 20), 28 atoms in the conventional cell
Cell: a = 6.953 Å, b = 13.690 Å, c = 7.031 Å
Ca ×8 at 0.1627 0.8551 0.0225; neighbours 6 S at 2.73–3.18 Å
Sn ×4 at 0.2133 0.5000 0.0000; neighbours 6 S at 2.48–2.68 Å
S ×4 at 0.0000 0.5731 0.2500; neighbours 2 Sn at 2.51 Å, 2 Ca at 3.18 Å
S ×4 at 0.0000 0.9724 0.7500; neighbours 2 Sn at 2.68 Å, 4 Ca at 2.74–3.07 Å
S ×8 at 0.2585 0.6721 0.8993; neighbours 1 Sn at 2.48 Å, 3 Ca at 2.73–2.89 Å
Volume 167.3 Å³ per formula unit, formation energy -976 kJ/mol

CaSnS3
Space group P1 (No. 1), 15 atoms in the conventional cell
Cell: a = 6.771 Å, b = 6.773 Å, c = 9.651 Å, α = 81.79 °, β = 76.35 °, γ = 60.11 °
Ca ×1 at 0.9446 0.8818 0.1687; neighbours 6 S at 2.75–2.94 Å
Ca ×1 at 0.7558 0.8641 0.7694; neighbours 6 S at 2.77–3.28 Å
Ca ×1 at 0.2647 0.2193 0.1785; neighbours 6 S at 2.74–3.03 Å
Sn ×1 at 0.4976 0.5490 0.5010; neighbours 6 S at 2.49–2.68 Å
Sn ×1 at 0.5991 0.5423 0.1499; neighbours 6 S at 2.47–2.94 Å
Sn ×1 at 0.3860 0.5388 0.8262; neighbours 6 S at 2.50–2.73 Å
S ×1 at 0.3752 0.8458 0.9864; neighbours 2 Sn at 2.47–2.73 Å, 3 Ca at 2.94–3.03 Å
S ×1 at 0.0143 0.5647 0.9883; neighbours 2 Sn at 2.57–2.94 Å, 3 Ca at 2.75–2.94 Å
S ×1 at 0.6472 0.2390 0.9961; neighbours 2 Sn at 2.55–2.60 Å, 3 Ca at 2.82–3.28 Å
S ×1 at 0.8451 0.2523 0.3129; neighbours 2 Sn at 2.49–2.68 Å, 2 Ca at 2.74 Å
S ×1 at 0.2592 0.5483 0.3249; neighbours 2 Sn at 2.50–2.61 Å, 2 Ca at 2.77–2.78 Å
S ×1 at 0.5680 0.8267 0.3097; neighbours 2 Sn at 2.53–2.58 Å, 2 Ca at 2.77 Å
S ×1 at 0.1754 0.8577 0.6603; neighbours 2 Sn at 2.51 Å, 1 Ca at 2.77 Å
S ×1 at 0.7550 0.5047 0.6630; neighbours 2 Sn at 2.49–2.54 Å, 1 Ca at 2.78 Å
S ×1 at 0.4127 0.2655 0.6648; neighbours 2 Sn at 2.50–2.51 Å, 1 Ca at 2.80 Å
Volume 124.2 Å³ per formula unit, formation energy -548 kJ/mol

Ca3Sn2S7
Space group P2_1 (No. 4), 24 atoms in the conventional cell
Cell: a = 6.679 Å, b = 7.109 Å, c = 11.981 Å, β = 106.01 °
Ca ×2 at 0.7819 0.1514 0.0016; neighbours 8 S at 2.80–3.45 Å
Ca ×2 at 0.9439 0.3377 0.3750; neighbours 6 S at 2.75–2.94 Å
Ca ×2 at 0.4324 0.8382 0.3747; neighbours 6 S at 2.75–2.94 Å
Sn ×2 at 0.3507 0.2516 0.2059; neighbours 6 S at 2.46–2.64 Å
Sn ×2 at 0.8580 0.7507 0.2063; neighbours 6 S at 2.46–2.63 Å
S ×2 at 0.3831 0.2884 0.9998; neighbours 2 Sn at 2.55 Å, 2 Ca at 2.80–2.83 Å
S ×2 at 0.3440 0.2085 0.4084; neighbours 1 Sn at 2.46 Å, 3 Ca at 2.75–2.77 Å
S ×2 at 0.0662 0.7083 0.4088; neighbours 1 Sn at 2.46 Å, 3 Ca at 2.75–2.77 Å
S ×2 at 0.4258 0.0472 0.7398; neighbours 2 Sn at 2.56–2.60 Å, 3 Ca at 2.79–3.45 Å
S ×2 at 0.3112 0.5483 0.7417; neighbours 2 Sn at 2.55–2.61 Å, 3 Ca at 2.79–3.38 Å
S ×2 at 0.0097 0.4349 0.1489; neighbours 2 Sn at 2.55–2.63 Å, 3 Ca at 2.83–2.99 Å
S ×2 at 0.1422 0.9337 0.1490; neighbours 2 Sn at 2.55–2.64 Å, 3 Ca at 2.84–2.99 Å
Volume 273.4 Å³ per formula unit, formation energy -1598 kJ/mol

CaSnS3
Space group Pmc2_1 (No. 26), 20 atoms in the conventional cell
Cell: a = 9.299 Å, b = 7.194 Å, c = 6.883 Å
Ca ×2 at 0.5000 0.6930 0.1689; neighbours 8 S at 2.86–3.10 Å
Ca ×2 at 0.0000 0.6598 0.0586; neighbours 6 S at 2.73–3.14 Å
Sn ×4 at 0.2568 0.1685 0.1437; neighbours 5 S at 2.39–2.56 Å
S ×2 at 0.5000 0.9130 0.5146; neighbours 2 Sn at 2.50 Å, 2 Ca at 2.86–3.03 Å
S ×2 at 0.0000 0.7064 0.6618; neighbours 2 Sn at 2.55 Å, 2 Ca at 2.73–2.75 Å
S ×4 at 0.3025 0.5862 0.8700; neighbours 1 Sn at 2.39 Å, 3 Ca at 2.86–3.14 Å
S ×4 at 0.2053 0.8645 0.2794; neighbours 2 Sn at 2.43–2.56 Å, 2 Ca at 2.85–3.10 Å
Volume 115.1 Å³ per formula unit, formation energy -562 kJ/mol

Ca3Sn2S7
Space group P1 (No. 1), 24 atoms in the conventional cell
Cell: a = 7.202 Å, b = 8.430 Å, c = 12.544 Å, α = 108.25 °, β = 94.77 °, γ = 108.67 °
Ca ×1 at 0.7564 0.6340 0.4722; neighbours 6 S at 2.76–3.10 Å
Ca ×1 at 0.0520 0.2253 0.5570; neighbours 6 S at 2.78–3.21 Å
Ca ×1 at 0.4848 0.6592 0.9228; neighbours 6 S at 2.71–3.14 Å
Ca ×1 at 0.5379 0.2233 0.0804; neighbours 6 S at 2.74–3.29 Å
Ca ×1 at 0.0476 0.0335 0.8198; neighbours 6 S at 2.78–3.32 Å
Ca ×1 at 0.0339 0.8516 0.1583; neighbours 6 S at 2.80–3.05 Å
Sn ×1 at 0.5436 0.7890 0.2391; neighbours 4 S at 2.36–2.39 Å
Sn ×1 at 0.4684 0.0044 0.7073; neighbours 4 S at 2.33–2.45 Å
Sn ×1 at 0.1223 0.3909 0.2847; neighbours 4 S at 2.36–2.46 Å
Sn ×1 at 0.8736 0.4898 0.7865; neighbours 4 S at 2.33–2.42 Å
S ×1 at 0.8613 0.9162 0.3615; neighbours 1 Sn at 2.36 Å, 3 Ca at 2.80–3.04 Å
S ×1 at 0.7960 0.4145 0.5887; neighbours 1 Sn at 2.33 Å, 2 Ca at 2.76–2.78 Å
S ×1 at 0.7854 0.3429 0.2978; neighbours 1 Sn at 2.36 Å, 2 Ca at 2.81 Å
S ×1 at 0.7368 0.9426 0.6379; neighbours 1 Sn at 2.33 Å, 3 Ca at 2.79–3.21 Å
S ×1 at 0.1603 0.9483 0.5960; neighbours 1 Sn at 2.34 Å, 3 Ca at 2.85–3.10 Å
S ×1 at 0.3334 0.3846 0.4366; neighbours 1 Sn at 2.36 Å, 2 Ca at 2.87–3.00 Å
S ×1 at 0.4167 0.9009 0.1111; neighbours 1 Sn at 2.36 Å, 3 Ca at 2.74–2.80 Å
S ×1 at 0.3685 0.9116 0.8610; neighbours 1 Sn at 2.38 Å, 3 Ca at 2.81–2.97 Å
S ×1 at 0.1286 0.1841 0.1042; neighbours 1 Sn at 2.40 Å, 3 Ca at 2.91–3.32 Å
S ×1 at 0.8883 0.7730 0.9127; neighbours 1 Sn at 2.38 Å, 3 Ca at 2.78–2.96 Å
S ×1 at 0.5924 0.3129 0.8449; neighbours 2 Sn at 2.42–2.45 Å, 2 Ca at 3.14–3.29 Å
S ×1 at 0.6339 0.5747 0.1012; neighbours 1 Sn at 2.38 Å, 3 Ca at 2.74–2.93 Å
S ×1 at 0.2406 0.7103 0.3088; neighbours 2 Sn at 2.39–2.46 Å, 1 Ca at 3.05 Å
S ×1 at 0.1373 0.3821 0.8094; neighbours 1 Sn at 2.39 Å, 3 Ca at 2.71–2.95 Å
Volume 335.4 Å³ per formula unit, formation energy -1546 kJ/mol

CaSn2S5
Space group P1 (No. 1), 32 atoms in the conventional cell
Cell: a = 6.857 Å, b = 7.055 Å, c = 17.844 Å, α = 89.31 °, β = 88.57 °, γ = 60.94 °
Ca ×1 at 0.1580 0.6658 0.6313; neighbours 6 S at 2.81–2.98 Å
Ca ×1 at 0.8305 0.3359 0.3677; neighbours 6 S at 2.80–2.97 Å
Ca ×1 at 0.3281 0.3341 0.1313; neighbours 6 S at 2.81–2.97 Å
Ca ×1 at 0.6623 0.6640 0.8678; neighbours 6 S at 2.80–2.97 Å
Sn ×1 at 0.8146 0.3341 0.6718; neighbours 6 S at 2.46–2.65 Å
Sn ×1 at 0.1660 0.6714 0.3287; neighbours 6 S at 2.46–2.64 Å
Sn ×1 at 0.6530 0.6658 0.1718; neighbours 6 S at 2.46–2.65 Å
Sn ×1 at 0.3332 0.3287 0.8287; neighbours 6 S at 2.46–2.64 Å
Sn ×1 at 0.4875 0.0029 0.6283; neighbours 4 S at 2.38–2.42 Å
Sn ×1 at 0.4973 0.0005 0.3732; neighbours 4 S at 2.38–2.42 Å
Sn ×1 at 0.9944 0.9971 0.1284; neighbours 4 S at 2.38–2.42 Å
Sn ×1 at 0.9938 0.9995 0.8732; neighbours 4 S at 2.38–2.42 Å
S ×1 at 0.0308 0.9919 0.7401; neighbours 2 Sn at 2.38–2.46 Å, 1 Ca at 2.81 Å
S ×1 at 0.0468 0.0116 0.2592; neighbours 2 Sn at 2.38–2.46 Å, 1 Ca at 2.80 Å
S ×1 at 0.5277 0.0079 0.2401; neighbours 2 Sn at 2.38–2.46 Å, 1 Ca at 2.81 Å
S ×1 at 0.5533 0.9884 0.7592; neighbours 2 Sn at 2.38–2.46 Å, 1 Ca at 2.80 Å
S ×1 at 0.7650 0.6510 0.5814; neighbours 2 Sn at 2.42–2.63 Å, 1 Ca at 2.91 Å
S ×1 at 0.2194 0.3520 0.4197; neighbours 2 Sn at 2.42–2.64 Å, 1 Ca at 2.90 Å
S ×1 at 0.9198 0.3491 0.0814; neighbours 2 Sn at 2.42–2.63 Å, 1 Ca at 2.91 Å
S ×1 at 0.0679 0.6478 0.9197; neighbours 2 Sn at 2.42–2.64 Å, 1 Ca at 2.90 Å
S ×1 at 0.0005 0.4953 0.7485; neighbours 2 Sn at 2.48–2.51 Å, 2 Ca at 2.84–2.91 Å
S ×1 at 0.5236 0.4501 0.2506; neighbours 2 Sn at 2.51–2.56 Å, 2 Ca at 2.82–2.87 Å
S ×1 at 0.0002 0.5048 0.2484; neighbours 2 Sn at 2.48–2.51 Å, 2 Ca at 2.84–2.91 Å
S ×1 at 0.4694 0.5499 0.7506; neighbours 2 Sn at 2.51–2.56 Å, 2 Ca at 2.83–2.87 Å
S ×1 at 0.1365 0.0761 0.5772; neighbours 2 Sn at 2.40–2.65 Å, 1 Ca at 2.98 Å
S ×1 at 0.4262 0.7180 0.4205; neighbours 2 Sn at 2.41–2.59 Å, 1 Ca at 2.92 Å
S ×1 at 0.7166 0.9240 0.0773; neighbours 2 Sn at 2.40–2.65 Å, 1 Ca at 2.97 Å
S ×1 at 0.6404 0.2821 0.9204; neighbours 2 Sn at 2.41–2.59 Å, 1 Ca at 2.91 Å
S ×1 at 0.8521 0.9270 0.4227; neighbours 2 Sn at 2.42–2.61 Å, 1 Ca at 2.97 Å
S ×1 at 0.5617 0.2826 0.5791; neighbours 2 Sn at 2.42–2.58 Å, 1 Ca at 2.92 Å
S ×1 at 0.2752 0.0730 0.9226; neighbours 2 Sn at 2.42–2.61 Å, 1 Ca at 2.97 Å
S ×1 at 0.3482 0.7173 0.0791; neighbours 2 Sn at 2.42–2.58 Å, 1 Ca at 2.91 Å
Volume 188.6 Å³ per formula unit, formation energy -670 kJ/mol

Ca7Sn3S13
Space group Pnma (No. 62), 92 atoms in the conventional cell
Cell: a = 11.391 Å, b = 21.411 Å, c = 9.765 Å
Ca ×8 at 0.8052 0.4656 0.1831; neighbours 6 S at 2.80–3.03 Å
Ca ×8 at 0.6688 0.3392 0.7511; neighbours 6 S at 2.80–3.27 Å
Ca ×4 at 0.8654 0.2500 0.4881; neighbours 6 S at 2.67–3.03 Å
Ca ×8 at 0.0755 0.3456 0.1542; neighbours 6 S at 2.74–3.01 Å
Sn ×4 at 0.7637 0.2500 0.1125; neighbours 4 S at 2.31–2.41 Å
Sn ×8 at 0.9284 0.4418 0.7907; neighbours 4 S at 2.38–2.39 Å
S ×4 at 0.0624 0.2500 0.3403; neighbours 1 Sn at 2.34 Å, 3 Ca at 2.67–2.74 Å
S ×8 at 0.9059 0.5710 0.0614; neighbours 1 Sn at 2.39 Å, 3 Ca at 2.77–2.80 Å
S ×8 at 0.7428 0.4441 0.9015; neighbours 1 Sn at 2.38 Å, 3 Ca at 2.81–2.93 Å
S ×4 at 0.8087 0.2500 0.8819; neighbours 1 Sn at 2.31 Å, 2 Ca at 2.80 Å
S ×8 at 0.8264 0.3377 0.2493; neighbours 1 Sn at 2.41 Å, 4 Ca at 2.82–3.03 Å
S ×8 at 0.9360 0.3564 0.6351; neighbours 1 Sn at 2.38 Å, 3 Ca at 2.81–3.27 Å
S ×8 at 0.9536 0.5417 0.6880; neighbours 1 Sn at 2.38 Å, 3 Ca at 2.88–3.03 Å
S ×4 at 0.1333 0.2500 0.9594; neighbours 5 Ca at 2.69–2.87 Å
Volume 595.4 Å³ per formula unit, formation energy -3508 kJ/mol

Relaxed crystal structure (±0.03 eV per atom)

### Ca2SnS4
Space group Pna2_1 (No. 33), 56 atoms in the conventional cell
Cell: a = 16.665 Å, b = 7.156 Å, c = 11.544 Å
Ca ×4 at 0.6342 0.7837 0.0020; neighbours 8 S at 2.86–3.42 Å
Ca ×4 at 0.8887 0.8008 0.8832; neighbours 7 S at 2.81–3.00 Å
Ca ×4 at 0.6918 0.8235 0.6365; neighbours 6 S at 2.83–3.50 Å
Ca ×4 at 0.9589 0.8078 0.2361; neighbours 6 S at 2.84–2.90 Å
Sn ×4 at 0.9707 0.7174 0.5973; neighbours 4 S at 2.33–2.37 Å
Sn ×4 at 0.7462 0.8119 0.2796; neighbours 5 S at 2.38–3.07 Å
S ×4 at 0.7617 0.5317 0.9351; neighbours 1 Sn at 2.39 Å, 3 Ca at 2.87–2.92 Å
S ×4 at 0.4777 0.5381 0.4648; neighbours 1 Sn at 2.33 Å, 3 Ca at 2.88–2.99 Å
S ×4 at 0.8379 0.5634 0.3267; neighbours 1 Sn at 2.41 Å, 3 Ca at 2.83–2.88 Å
S ×4 at 0.9751 0.5734 0.0379; neighbours 1 Sn at 2.37 Å, 4 Ca at 2.81–3.50 Å
S ×4 at 0.8424 0.6411 0.6658; neighbours 2 Sn at 2.34–3.07 Å, 3 Ca at 2.85–3.20 Å
S ×4 at 0.6302 0.6340 0.2319; neighbours 1 Sn at 2.38 Å, 3 Ca at 2.86–2.97 Å
S ×4 at 0.5478 0.7026 0.7616; neighbours 1 Sn at 2.36 Å, 4 Ca at 2.84–3.18 Å
S ×4 at 0.8171 0.9179 0.1072; neighbours 1 Sn at 2.43 Å, 4 Ca at 2.90–3.42 Å
Volume 172.1 Å³ per formula unit, formation energy -10.60 eV per formula unit